# Relaxed crystal structures (calculated, from a machine-learned potential, ±0.07 eV per atom)

TmPu3
Space group P6_3/mmc (No. 194), 8 atoms in the conventional cell
Cell: a = 6.803 Å, c = 5.495 Å
Tm ×2 at 0.6667 0.3333 0.2500; neighbours 12 Pu at 3.39 Å
Pu ×6 at 0.3292 0.1646 0.7500; neighbours 8 Pu at 3.36–3.44 Å, 4 Tm at 3.39 Å
Volume 110.1 Å³ per formula unit, formation energy 0.09 eV per formula unit

C7H21Cl6N3Te
Space group P2_1/c (No. 14), 152 atoms in the conventional cell
Cell: a = 13.398 Å, b = 8.768 Å, c = 16.930 Å, β = 116.44 °
Te ×4 at 0.7823 0.2920 0.5233; neighbours 6 Cl at 2.45–2.66 Å
H ×4 at 0.4353 0.9549 0.8291; neighbours 1 C at 1.09 Å
H ×4 at 0.5902 0.3187 0.7564; neighbours 1 C at 1.09 Å
H ×4 at 0.9643 0.5746 0.1356; neighbours 1 C at 1.09 Å
H ×4 at 0.8618 0.7783 0.6054; neighbours 1 C at 1.09 Å
H ×4 at 0.7685 0.6621 0.2474; neighbours 1 C at 1.09 Å
H ×4 at 0.2538 0.3507 0.2252; neighbours 1 C at 1.09 Å
H ×4 at 0.3782 0.9898 0.2976; neighbours 1 C at 1.09 Å
H ×4 at 0.9939 0.3948 0.2899; neighbours 1 C at 1.09 Å
H ×4 at 0.3791 0.7745 0.8324; neighbours 1 C at 1.09 Å
H ×4 at 0.4128 0.1781 0.0044; neighbours 1 C at 1.09 Å
H ×4 at 0.9744 0.8714 0.0580; neighbours 1 N at 1.03 Å
H ×4 at 0.4957 0.3439 0.0458; neighbours 1 C at 1.09 Å
H ×4 at 0.3515 0.1510 0.5196; neighbours 1 C at 1.09 Å
H ×4 at 0.1087 0.7488 0.2370; neighbours 1 C at 1.09 Å
H ×4 at 0.6891 0.6694 0.8735; neighbours 1 C at 1.08 Å
H ×4 at 0.3373 0.2782 0.3324; neighbours 1 C at 1.09 Å
H ×4 at 0.5522 0.4824 0.2699; neighbours 1 C at 1.09 Å
H ×4 at 0.4890 0.5769 0.1647; neighbours 1 C at 1.09 Å
H ×4 at 0.1285 0.5722 0.6959; neighbours 1 C at 1.08 Å
H ×4 at 0.1118 0.1268 0.4769; neighbours 1 C at 1.09 Å
H ×4 at 0.0694 0.7354 0.0864; neighbours 1 N at 1.03 Å
C ×4 at 0.4365 0.6654 0.3137; neighbours 3 H at 1.09 Å, 1 N at 1.46 Å
C ×4 at 0.4333 0.0518 0.2772; neighbours 3 H at 1.09 Å, 1 N at 1.46 Å
C ×4 at 0.4263 0.2790 0.0456; neighbours 3 H at 1.09 Å, 1 N at 1.46 Å
C ×4 at 0.7059 0.7509 0.7374; neighbours 3 H at 1.09 Å, 1 N at 1.46 Å
C ×4 at 0.9322 0.1565 0.8068; neighbours 3 H at 1.08 Å, 1 N at 1.48 Å
C ×4 at 0.6222 0.7480 0.8358; neighbours 1 H at 1.08 Å, 2 N at 1.31 Å
C ×4 at 0.0753 0.1685 0.4094; neighbours 3 H at 1.09 Å, 1 N at 1.48 Å
N ×4 at 0.0106 0.7840 0.1018; neighbours 2 H at 1.03 Å, 2 C at 1.48 Å
N ×4 at 0.5468 0.7318 0.3645; neighbours 3 C at 1.31–1.46 Å
N ×4 at 0.6251 0.6912 0.2659; neighbours 3 C at 1.31–1.46 Å
Cl ×4 at 0.9889 0.2508 0.1120; neighbours 1 Te at 2.52 Å
Cl ×4 at 0.7831 0.4008 0.9021; neighbours 1 Te at 2.66 Å
Cl ×4 at 0.8263 0.9879 0.9442; neighbours 1 Te at 2.56 Å
Cl ×4 at 0.5775 0.1559 0.9305; neighbours 1 Te at 2.52 Å
Cl ×4 at 0.7868 0.4747 0.6346; neighbours 1 Te at 2.45 Å
Cl ×4 at 0.2646 0.9193 0.3985; neighbours 1 Te at 2.51 Å
Volume 445.2 Å³ per formula unit, formation energy -12.54 eV per formula unit

CsCr5Se8
Space group C2/m (No. 12), 28 atoms in the conventional cell
Cell: a = 18.786 Å, b = 3.649 Å, c = 9.087 Å, β = 104.50 °
Cs ×2 at 0.0000 0.5000 0.5000; neighbours 10 Se at 3.57–3.72 Å
Cr ×2 at 0.5000 0.5000 0.0000; neighbours 6 Se at 2.51 Å
Cr ×4 at 0.8399 0.5000 0.0146; neighbours 6 Se at 2.47–2.63 Å
Cr ×4 at 0.7046 0.0000 0.3333; neighbours 6 Se at 2.48–2.61 Å
Se ×4 at 0.9256 0.5000 0.8431; neighbours 4 Cr at 2.50–2.57 Å, 1 Cs at 3.72 Å
Se ×4 at 0.5886 0.5000 0.8330; neighbours 3 Cr at 2.47–2.52 Å, 2 Cs at 3.57 Å
Se ×4 at 0.6710 0.5000 0.4901; neighbours 3 Cr at 2.48 Å, 2 Cs at 3.71 Å
Se ×4 at 0.7598 0.0000 0.8407; neighbours 5 Cr at 2.54–2.63 Å
Volume 301.5 Å³ per formula unit, formation energy -12.17 eV per formula unit

Li3Cu2S3O12
Space group P2_1/c (No. 14), 80 atoms in the conventional cell
Cell: a = 8.531 Å, b = 8.816 Å, c = 14.871 Å, β = 123.24 °
Li ×4 at 0.8953 0.8788 0.3048; neighbours 5 O at 1.98–2.21 Å
Li ×4 at 0.8927 0.2519 0.2550; neighbours 4 O at 1.94–1.97 Å
Li ×4 at 0.5262 0.2555 0.8185; neighbours 4 O at 1.90–2.02 Å
Cu ×4 at 0.2045 0.4460 0.4608; neighbours 3 O at 1.97–2.14 Å
Cu ×4 at 0.6528 0.5612 0.9041; neighbours 5 O at 1.92–2.25 Å
S ×4 at 0.0452 0.7529 0.5143; neighbours 4 O at 1.44–1.49 Å
S ×4 at 0.7409 0.5758 0.1433; neighbours 4 O at 1.46–1.49 Å
S ×4 at 0.4198 0.9576 0.8254; neighbours 4 O at 1.46–1.51 Å
O ×4 at 0.0967 0.1297 0.5549; neighbours 1 S at 1.49 Å, 1 Cu at 1.97 Å, 1 Li at 2.05 Å
O ×4 at 0.7675 0.0593 0.1921; neighbours 1 S at 1.48 Å, 2 Li at 1.95–2.13 Å
O ×4 at 0.9928 0.3006 0.4044; neighbours 1 S at 1.49 Å, 1 Li at 1.94 Å, 1 Cu at 1.99 Å
O ×4 at 0.4137 0.4443 0.8385; neighbours 1 S at 1.49 Å, 1 Cu at 2.00 Å, 1 Li at 2.02 Å
O ×4 at 0.0311 0.6331 0.4441; neighbours 1 S at 1.44 Å, 1 Cu at 2.14 Å
O ×4 at 0.8559 0.7015 0.2124; neighbours 1 S at 1.46 Å, 2 Li at 1.97 Å
O ×4 at 0.6575 0.6178 0.0301; neighbours 1 S at 1.47 Å, 1 Cu at 1.92 Å
O ×4 at 0.3937 0.0706 0.7421; neighbours 1 S at 1.51 Å, 2 Li at 1.95–2.21 Å, 1 Cu at 1.99 Å
O ×4 at 0.4861 0.8126 0.8118; neighbours 1 S at 1.46 Å, 1 Li at 1.95 Å
O ×4 at 0.2310 0.8245 0.5727; neighbours 1 S at 1.47 Å, 1 Li at 1.90 Å, 1 Cu at 2.25 Å
O ×4 at 0.5509 0.0307 0.9281; neighbours 1 S at 1.46 Å, 1 Cu at 1.97 Å
O ×4 at 0.8499 0.4355 0.1694; neighbours 1 S at 1.47 Å, 2 Li at 1.97–2.05 Å
Volume 233.9 Å³ per formula unit, formation energy -33.96 eV per formula unit

TbHoCo4
Space group F-43m (No. 216), 24 atoms in the conventional cell
Cell: a = 7.174 Å
Tb ×4 at 0.0000 0.0000 0.0000; neighbours 12 Co at 2.97 Å, 4 Ho at 3.11 Å
Ho ×4 at 0.2500 0.2500 0.7500; neighbours 12 Co at 2.97 Å, 4 Tb at 3.11 Å
Co ×16 at 0.3751 0.1249 0.1249; neighbours 6 Co at 2.53 Å, 3 Ho at 2.97 Å, 3 Tb at 2.97 Å
Volume 92.3 Å³ per formula unit, formation energy -1.21 eV per formula unit

CeCoC2
Space group Cc (No. 9), 16 atoms in the conventional cell
Cell: a = 5.367 Å, b = 5.366 Å, c = 7.423 Å, β = 101.78 °
Ce ×4 at 0.5002 0.5733 0.9994; neighbours 8 C at 2.72–2.77 Å, 8 Co at 3.02–4.18 Å, 8 Ce at 3.79–4.53 Å
Co ×4 at 0.4424 0.9293 0.3049; neighbours 4 C at 1.95–2.01 Å, 8 Ce at 3.02–4.18 Å
C ×4 at 0.5194 0.9239 0.5736; neighbours 1 C at 1.37 Å, 2 Co at 1.95–2.01 Å, 4 Ce at 2.72–2.75 Å
C ×4 at 0.6715 0.8193 0.7253; neighbours 1 C at 1.37 Å, 2 Co at 1.97–1.99 Å, 4 Ce at 2.73–2.77 Å
Volume 52.3 Å³ per formula unit, formation energy -1.53 eV per formula unit

Tl4Cu4P6O21
Space group Pcca (No. 54), 140 atoms in the conventional cell
Cell: a = 19.884 Å, b = 10.492 Å, c = 9.643 Å
Tl ×8 at 0.1015 0.2384 0.6691; neighbours 5 O at 2.75–3.05 Å
Tl ×4 at 0.5000 0.1022 0.7500; neighbours 8 O at 2.81–3.10 Å
Tl ×4 at 0.7500 0.5000 0.6670; neighbours 6 O at 2.82–3.04 Å
Cu ×8 at 0.4143 0.6503 0.0371; neighbours 5 O at 1.94–2.11 Å
Cu ×8 at 0.1734 0.8461 0.8173; neighbours 4 O at 1.94–1.96 Å
P ×8 at 0.3717 0.0599 0.5226; neighbours 4 O at 1.51–1.62 Å
P ×8 at 0.9474 0.4164 0.1527; neighbours 4 O at 1.50–1.61 Å
P ×8 at 0.2677 0.7613 0.0471; neighbours 4 O at 1.51–1.61 Å
O ×8 at 0.6186 0.9314 0.0449; neighbours 1 P at 1.51 Å, 1 Cu at 1.94 Å, 2 Tl at 2.75–3.10 Å
O ×8 at 0.5121 0.3546 0.5369; neighbours 1 P at 1.52 Å, 1 Cu at 1.95 Å, 1 Tl at 2.93 Å
O ×8 at 0.3993 0.4834 0.3968; neighbours 1 P at 1.50 Å, 1 Cu at 1.97 Å, 1 Tl at 3.04 Å
O ×8 at 0.2009 0.8864 0.4747; neighbours 2 P at 1.61 Å
O ×8 at 0.5764 0.1565 0.0208; neighbours 1 P at 1.51 Å, 1 Cu at 2.11 Å, 1 Tl at 3.07 Å
O ×8 at 0.2033 0.7347 0.9676; neighbours 1 P at 1.52 Å, 1 Cu at 1.96 Å, 2 Tl at 2.82–2.93 Å
O ×4 at 0.5000 0.4920 0.7500; neighbours 2 P at 1.61 Å
O ×8 at 0.6834 0.3475 0.9692; neighbours 1 P at 1.51 Å, 1 Cu at 1.94 Å, 1 Tl at 2.82 Å
O ×8 at 0.5862 0.3175 0.7465; neighbours 1 P at 1.53 Å, 1 Cu at 2.11 Å, 1 Tl at 2.84 Å
O ×8 at 0.7466 0.2081 0.8015; neighbours 1 P at 1.52 Å, 1 Cu at 1.94 Å, 1 Tl at 3.05 Å
O ×8 at 0.6335 0.0424 0.8204; neighbours 1 P at 1.53 Å, 1 Cu at 1.94 Å, 2 Tl at 2.81–3.02 Å
Volume 502.9 Å³ per formula unit, formation energy -66.92 eV per formula unit

CdH4P2O8
Space group R-3 (No. 148), 270 atoms in the conventional cell
Cell: a = 14.920 Å, c = 16.000 Å
Cd ×18 at 0.9429 0.6788 0.3986; neighbours 6 O at 2.21–2.39 Å
P ×18 at 0.8397 0.7867 0.7670; neighbours 4 O at 1.48–1.60 Å
P ×18 at 0.0524 0.8396 0.7322; neighbours 4 O at 1.48–1.60 Å
H ×18 at 0.7909 0.7788 0.4466; neighbours 1 O at 0.97 Å
H ×18 at 0.9408 0.1223 0.5104; neighbours 1 O at 0.98 Å
H ×18 at 0.1232 0.6629 0.5872; neighbours 1 O at 0.97 Å
H ×18 at 0.8047 0.2882 0.3375; neighbours 1 O at 0.97 Å
O ×18 at 0.5833 0.7706 0.5161; neighbours 1 P at 1.48 Å, 1 Cd at 2.21 Å
O ×18 at 0.7124 0.9576 0.2880; neighbours 1 P at 1.48 Å, 1 Cd at 2.22 Å
O ×18 at 0.1495 0.2501 0.6490; neighbours 1 P at 1.48 Å, 1 Cd at 2.25 Å
O ×18 at 0.5804 0.9511 0.4540; neighbours 1 P at 1.49 Å, 1 Cd at 2.24 Å
O ×18 at 0.8906 0.0548 0.7153; neighbours 2 P at 1.60 Å
O ×18 at 0.8300 0.8867 0.7851; neighbours 2 P at 1.59 Å
O ×18 at 0.0030 0.1891 0.5004; neighbours 2 H at 0.97 Å, 1 Cd at 2.36 Å
O ×18 at 0.6479 0.5130 0.3562; neighbours 2 H at 0.97 Å, 1 Cd at 2.39 Å
Volume 171.4 Å³ per formula unit, formation energy -27.42 eV per formula unit